Relaxed crystal structure (computed, ±3 kJ/mol per atom)

### Cs2LiTlF6
Space group Fm-3m (No. 225), 40 atoms in the conventional cell
Cell: a = 8.686 Å
Cs ×8; neighbours 12 F at 3.07 Å
Li ×4; neighbours 6 F at 2.18 Å
Tl ×4; neighbours 6 F at 2.16 Å
F ×24; neighbours 1 Tl at 2.16 Å, 1 Li at 2.18 Å, 4 Cs at 3.07 Å
Volume 163.8 Å³ per formula unit, formation energy -2562 kJ/mol
Same arrangement of atoms: Cs2HgInI6, Rb2NaPbF6, Cs2LiBiBr6, Rb2LiAuCl6